Polymorphs of Mg14MoBi (calculated, from a machine-learned potential, ±10 kJ/mol)

A) P-6m2, 348.9 Å³ per formula unit, relative energy 0.0 kJ/mol
   Mg: 10 to 12 Mg at 3.03–3.24 Å, 0 to 2 Mo at 2.98–3.15 Å, 0 to 2 Bi at 3.15–3.20 Å
   Bi: 12 Mg at 3.15–3.20 Å
   Mo: 12 Mg at 2.98–3.15 Å

B) Amm2, 348.8 Å³ per formula unit, relative energy 44.0 kJ/mol
   Mg: 8 to 12 Mg at 3.02–3.23 Å, 0 to 2 Bi at 3.07–3.21 Å, 0 to 2 Mo at 3.03–3.18 Å
   Bi: 10 Mg at 3.07–3.21 Å, 2 Mo at 3.13 Å
   Mo: 10 Mg at 3.03–3.18 Å, 2 Bi at 3.13 Å

Polymorphs of BiN3O14 (±3 kcal/mol)

a) P-1, 234.5 Å³ per formula unit, energy above the lowest 146.9 kcal/mol
   Bi: 7 O at 2.02–2.29 Å
   N: 3 O at 1.19–1.33 Å
   O: 0 to 1 N at 1.19–1.33 Å, 0 to 1 Bi at 2.02–2.29 Å, 0 to 2 O at 1.26–1.28 Å

b) P-1, 258.8 Å³ per formula unit, energy above the lowest 0.0 kcal/mol
   Bi: 7 O at 2.21–2.74 Å
   N: 3 O at 1.19–1.31 Å
   O: 0 to 1 N at 1.19–1.31 Å, 0 to 1 Bi at 2.21–2.74 Å, 0 to 1 O at 1.20 Å

c) P-1, 261.0 Å³ per formula unit, energy above the lowest 4.7 kcal/mol
   Bi: 6 O at 2.19–2.71 Å
   N: 3 O at 1.19–1.33 Å
   O: 0 to 1 N at 1.19–1.33 Å, 0 to 1 Bi at 2.19–2.71 Å, 0 to 1 O at 1.21 Å

Coordination of Bi by N alone, 104 crystal sites

neighbours: 3, 4, 5, 6, 2, other
share: 41%, 28%, 12%, 11%, 3%, 6%

X3BiN, X = Ca, Sr and Ba, space group Pm-3m (No. 221) (±0.05 eV/atom)

compound	a (Å)	volume per formula unit (Å³)	formation energy from the elements (eV/atom)
Ca3BiN	4.869	115.5	-1.136
Sr3BiN	5.184	139.4	-1.024
Ba3BiN	5.498	166.2	-0.931

R2BiN, R = La, Ce, Pr and Nd, space group P4/nmm (No. 129) (±1.2 kcal/mol per atom)

compound  a (Å)  c (Å)  volume per formula unit (Å³)  R–N distance (Å)  formation energy (kcal/mol)
La2BiN    4.788  9.449  108.3                         2.28              -127
Ce2BiN    4.716  9.281  103.2                         2.25              -130
Pr2BiN    4.688  9.197  101.0                         2.23              -130
Nd2BiN    4.657  9.148  99.2                          2.22              -130

Crystal structures (±0.05 eV/atom)

### BiN3O14
Space group P-1 (No. 2), 36 atoms in the conventional cell
Cell: a = 7.621 Å, b = 8.494 Å, c = 8.868 Å, α = 81.15 °, β = 66.18 °, γ = 82.87 °
Bi ×2 at 0.1919 0.7154 0.9708; neighbours 7 O at 2.21–2.74 Å
N ×2 at 0.1596 0.6082 0.7030; neighbours 3 O at 1.19–1.31 Å
N ×2 at 0.5787 0.6165 0.8250; neighbours 3 O at 1.20–1.28 Å
N ×2 at 0.8008 0.9505 0.9940; neighbours 3 O at 1.23–1.30 Å
O ×2 at 0.1654 0.5739 0.5758; neighbours 1 N at 1.19 Å
O ×2 at 0.2306 0.7397 0.7077; neighbours 1 N at 1.31 Å, 1 Bi at 2.21 Å
O ×2 at 0.0889 0.5252 0.8425; neighbours 1 N at 1.27 Å, 1 Bi at 2.47 Å
O ×2 at 0.4485 0.5184 0.8643; neighbours 1 N at 1.28 Å, 1 Bi at 2.39 Å
O ×2 at 0.7473 0.5745 0.7717; neighbours 1 N at 1.20 Å
O ×2 at 0.5166 0.7614 0.8486; neighbours 1 N at 1.28 Å, 1 Bi at 2.32 Å
O ×2 at 0.8136 0.0118 0.1140; neighbours 1 N at 1.30 Å, 1 Bi at 2.32 Å
O ×2 at 0.7426 0.0377 0.8977; neighbours 1 N at 1.23 Å, 1 Bi at 2.74 Å
O ×2 at 0.8509 0.8072 0.9811; neighbours 1 N at 1.24 Å, 1 Bi at 2.59 Å
O ×2 at 0.4401 0.0357 0.4773; neighbours 1 O at 1.20 Å
O ×2 at 0.9668 0.8574 0.4530; neighbours 1 O at 1.21 Å
O ×2 at 0.4637 0.7809 0.2903; neighbours 1 O at 1.21 Å
O ×2 at 0.5597 0.6992 0.3563; neighbours 1 O at 1.21 Å
O ×2 at 0.9542 0.7623 0.3706; neighbours 1 O at 1.21 Å
Volume 258.8 Å³ per formula unit, formation energy -0.293 eV/atom

### Ag2PdCl4
Space group Cmce (No. 64), 28 atoms in the conventional cell
Cell: a = 10.008 Å, b = 7.952 Å, c = 8.061 Å
Ag ×8 at 0.7500 0.2747 0.7500; neighbours 6 Cl at 2.62–2.98 Å
Pd ×4 at 0.5000 0.0000 0.0000; neighbours 4 Cl at 2.30 Å
Cl ×8 at 0.5000 0.1793 0.7765; neighbours 1 Pd at 2.30 Å, 2 Ag at 2.62 Å
Cl ×8 at 0.2698 0.5000 0.5000; neighbours 1 Pd at 2.30 Å, 4 Ag at 2.70–2.98 Å
Volume 160.4 Å³ per formula unit, formation energy -0.632 eV/atom

### LiMnCPO7
Space group P1 (No. 1), 44 atoms in the conventional cell
Cell: a = 4.898 Å, b = 6.018 Å, c = 16.965 Å, α = 95.98 °, β = 94.69 °, γ = 93.76 °
Li ×1 at 0.6780 0.0069 0.1086; neighbours 5 O at 1.88–2.25 Å
Li ×1 at 0.2352 0.5182 0.3999; neighbours 4 O at 1.85–2.15 Å
Li ×1 at 0.7337 0.5520 0.6228; neighbours 4 O at 1.84–2.17 Å
Li ×1 at 0.2535 0.4162 0.8747; neighbours 4 O at 1.84–2.17 Å
Mn ×1 at 0.2130 0.2472 0.1694; neighbours 6 O at 1.85–1.91 Å, 1 C at 2.34 Å
Mn ×1 at 0.8257 0.7817 0.3338; neighbours 6 O at 1.85–1.93 Å, 1 C at 2.35 Å
Mn ×1 at 0.1836 0.2197 0.6664; neighbours 6 O at 1.85–1.95 Å, 1 C at 2.34 Å
Mn ×1 at 0.8012 0.7506 0.8307; neighbours 6 O at 1.86–1.95 Å, 1 C at 2.33 Å
P ×1 at 0.2953 0.7635 0.2165; neighbours 4 O at 1.52–1.54 Å
P ×1 at 0.7440 0.2543 0.2868; neighbours 4 O at 1.53 Å
P ×1 at 0.2670 0.7442 0.7135; neighbours 4 O at 1.52–1.54 Å
P ×1 at 0.7181 0.2281 0.7839; neighbours 4 O at 1.52–1.55 Å
C ×1 at 0.2589 0.2506 0.0331; neighbours 3 O at 1.21–1.33 Å, 1 Mn at 2.34 Å
C ×1 at 0.7581 0.7373 0.4672; neighbours 3 O at 1.21–1.33 Å, 1 Mn at 2.35 Å
C ×1 at 0.2670 0.2674 0.5353; neighbours 3 O at 1.21–1.33 Å, 1 Mn at 2.34 Å
C ×1 at 0.6971 0.7429 0.9623; neighbours 3 O at 1.21–1.33 Å, 1 Mn at 2.33 Å
O ×1 at 0.0290 0.2070 0.0654; neighbours 1 C at 1.31 Å, 1 Mn at 1.90 Å, 1 Li at 2.25 Å
O ×1 at 0.6372 0.7602 0.0303; neighbours 1 C at 1.21 Å, 1 Li at 1.88 Å
O ×1 at 0.4632 0.2789 0.0910; neighbours 1 C at 1.33 Å, 1 Mn at 1.90 Å, 1 Li at 2.04 Å
O ×1 at 0.2859 0.9408 0.1571; neighbours 1 P at 1.54 Å, 1 Mn at 1.89 Å, 1 Li at 2.18 Å
O ×1 at 0.1487 0.5480 0.1734; neighbours 1 P at 1.53 Å, 1 Mn at 1.85 Å
O ×1 at 0.8693 0.1716 0.2099; neighbours 1 P at 1.54 Å, 1 Mn at 1.91 Å, 1 Li at 2.02 Å
O ×1 at 0.6001 0.7337 0.2385; neighbours 1 P at 1.54 Å, 1 Mn at 1.87 Å
O ×1 at 0.4416 0.2947 0.2669; neighbours 1 P at 1.53 Å, 1 Mn at 1.90 Å
O ×1 at 0.1598 0.8411 0.2913; neighbours 1 P at 1.52 Å, 1 Mn at 1.87 Å
O ×1 at 0.7693 0.0841 0.3477; neighbours 1 P at 1.53 Å, 1 Mn at 1.85 Å
O ×1 at 0.9023 0.4709 0.3265; neighbours 1 P at 1.53 Å, 1 Mn at 1.93 Å, 1 Li at 1.96 Å
O ×1 at 0.5644 0.7210 0.4072; neighbours 1 C at 1.33 Å, 1 Mn at 1.90 Å, 1 Li at 1.94 Å
O ×1 at 0.3065 0.3049 0.4684; neighbours 1 C at 1.21 Å, 1 Li at 1.85 Å
O ×1 at 0.9962 0.7881 0.4396; neighbours 1 C at 1.32 Å, 1 Mn at 1.91 Å, 1 Li at 2.15 Å
O ×1 at 0.0310 0.1998 0.5603; neighbours 1 C at 1.32 Å, 1 Mn at 1.88 Å
O ×1 at 0.7206 0.7081 0.5350; neighbours 1 C at 1.21 Å, 1 Li at 1.84 Å
O ×1 at 0.4552 0.2918 0.5972; neighbours 1 C at 1.33 Å, 1 Mn at 1.90 Å, 1 Li at 2.00 Å
O ×1 at 0.2495 0.9189 0.6542; neighbours 1 P at 1.53 Å, 1 Mn at 1.85 Å
O ×1 at 0.1054 0.5290 0.6723; neighbours 1 P at 1.54 Å, 1 Mn at 1.92 Å, 1 Li at 1.96 Å
O ×1 at 0.8442 0.1548 0.7073; neighbours 1 P at 1.52 Å, 1 Mn at 1.89 Å
O ×1 at 0.5714 0.6979 0.7303; neighbours 1 P at 1.54 Å, 1 Mn at 1.95 Å, 1 Li at 2.17 Å
O ×1 at 0.4138 0.2742 0.7669; neighbours 1 P at 1.54 Å, 1 Mn at 1.95 Å, 1 Li at 2.17 Å
O ×1 at 0.1400 0.8189 0.7898; neighbours 1 P at 1.52 Å, 1 Mn at 1.89 Å
O ×1 at 0.7354 0.0525 0.8427; neighbours 1 P at 1.53 Å, 1 Mn at 1.86 Å
O ×1 at 0.8798 0.4429 0.8260; neighbours 1 P at 1.55 Å, 1 Mn at 1.91 Å, 1 Li at 1.97 Å
O ×1 at 0.5226 0.6838 0.8983; neighbours 1 C at 1.33 Å, 1 Mn at 1.90 Å, 1 Li at 2.00 Å
O ×1 at 0.2856 0.2647 0.9636; neighbours 1 C at 1.21 Å, 1 Li at 1.84 Å
O ×1 at 0.9425 0.7846 0.9381; neighbours 1 C at 1.32 Å, 1 Mn at 1.88 Å
Volume 123.6 Å³ per formula unit, formation energy -2.029 eV/atom

### Ca20Cd3Ga9
Space group P422 (No. 89), 32 atoms in the conventional cell
Cell: a = 8.038 Å, c = 14.867 Å
Ca ×8 at 0.1807 0.6671 0.1065; neighbours 4 Ga at 3.14–3.30 Å, 1 Cd at 3.43 Å, 11 Ca at 3.58–4.31 Å
Ca ×8 at 0.6730 0.1731 0.6100; neighbours 3 Ga at 3.15–3.21 Å, 2 Cd at 3.39 Å, 11 Ca at 3.64–4.30 Å
Ca ×2 at 0.0000 0.0000 0.7555; neighbours 4 Ga at 3.23 Å, 2 Cd at 3.64–3.80 Å, 8 Ca at 3.67 Å
Ca ×2 at 0.5000 0.5000 0.2486; neighbours 5 Ga at 3.25–3.70 Å, 8 Ca at 3.58–3.64 Å, 1 Cd at 3.74 Å
Cd ×1 at 0.0000 0.0000 0.5000; neighbours 10 Ca at 3.39–3.80 Å
Cd ×1 at 0.0000 0.0000 0.0000; neighbours 10 Ca at 3.43–3.64 Å
Cd ×1 at 0.5000 0.5000 0.5000; neighbours 10 Ca at 3.39–3.74 Å
Ga ×8 at 0.1124 0.6145 0.7514; neighbours 1 Ga at 2.58 Å, 8 Ca at 3.14–3.25 Å
Ga ×1 at 0.5000 0.5000 0.0000; neighbours 10 Ca at 3.30–3.70 Å
Volume 960.4 Å³ per formula unit, formation energy -0.342 eV/atom

### NaYMo2O8
Space group I-4 (No. 82), 24 atoms in the conventional cell
Cell: a = 5.160 Å, c = 11.212 Å
Na ×2 at 0.5000 0.5000 0.5000; neighbours 8 O at 2.44–2.47 Å
Y ×2 at 0.5000 0.0000 0.7500; neighbours 8 O at 2.36 Å
Mo ×2 at 0.0000 0.0000 0.5000; neighbours 4 O at 1.77 Å
Mo ×2 at 0.0000 0.5000 0.7500; neighbours 4 O at 1.77 Å
O ×8 at 0.8537 0.7565 0.4109; neighbours 1 Mo at 1.77 Å, 1 Y at 2.36 Å, 1 Na at 2.47 Å
O ×8 at 0.7542 0.6608 0.6679; neighbours 1 Mo at 1.77 Å, 1 Y at 2.37 Å, 1 Na at 2.44 Å
Volume 149.3 Å³ per formula unit, formation energy -2.562 eV/atom
Same arrangement of atoms: PbThV2O8, AgCr2BiO8, NaBiW2O8, LiCeMo2O8

### Sb2O3
Space group P2_12_12_1 (No. 19), 40 atoms in the conventional cell
Cell: a = 7.444 Å, b = 7.540 Å, c = 11.483 Å
Sb ×4 at 0.7215 0.2842 0.4884; neighbours 3 O at 1.97–2.00 Å
Sb ×4 at 0.5308 0.5635 0.7649; neighbours 3 O at 1.97–2.00 Å
Sb ×4 at 0.4893 0.5062 0.2511; neighbours 3 O at 1.98–2.03 Å
Sb ×4 at 0.2626 0.7379 0.4865; neighbours 3 O at 1.97–2.01 Å
O ×4 at 0.3690 0.2721 0.6489; neighbours 2 Sb at 1.97–2.00 Å
O ×4 at 0.5110 0.3508 0.3900; neighbours 2 Sb at 1.99 Å
O ×4 at 0.4333 0.7161 0.3556; neighbours 2 Sb at 1.98–2.03 Å
O ×4 at 0.7458 0.5741 0.2454; neighbours 2 Sb at 1.97 Å
O ×4 at 0.8447 0.5165 0.4887; neighbours 2 Sb at 1.97 Å
O ×4 at 0.5543 0.6825 0.6119; neighbours 2 Sb at 1.98–2.01 Å
Volume 80.6 Å³ per formula unit, formation energy -1.446 eV/atom

Crystal structure (±1.2 kcal/mol per atom)

Bi3Si6N11
Space group Cm (No. 8), 80 atoms in the conventional cell
Cell: a = 14.412 Å, b = 14.315 Å, c = 4.874 Å, β = 91.70 °
Si ×4 at 0.3161 0.3941 0.4563
Si ×4 at 0.1906 0.1039 0.4772
Si ×4 at 0.8970 0.3176 0.4589
Si ×4 at 0.6081 0.1816 0.4702
Si ×4 at 0.5048 0.1179 0.9589
Si ×2 at 0.1146 0.0000 0.9676
Si ×2 at 0.3844 0.5000 0.9516
Bi ×4 at 0.9630 0.1836 0.9762
Bi ×2 at 0.1796 0.5000 0.0290
Bi ×2 at 0.3174 0.0000 0.0392
Bi ×4 at 0.2202 0.2400 0.0052
N ×4 at 0.1987 0.3859 0.3512
N ×4 at 0.3044 0.1128 0.3590
N ×4 at 0.8791 0.2017 0.3488
N ×4 at 0.6375 0.2944 0.3660
N ×4 at 0.3379 0.4004 0.8058
N ×4 at 0.1748 0.0939 0.8244
N ×4 at 0.9093 0.3272 0.8100
N ×4 at 0.6004 0.1711 0.8182
N ×4 at 0.5022 0.1534 0.3033
N ×2 at 0.1558 0.0000 0.3113
N ×2 at 0.3467 0.5000 0.2937
N ×2 at 0.4997 0.5000 0.9432
N ×2 at 0.0137 0.5000 0.9481
Volume 251.3 Å³ per formula unit, formation energy -252 kcal/mol

Bond lengths by coordination number

| bond | neighbours | average length, median (Å) | average length, middle 80% (Å) | crystals | example |
| --- | --- | --- | --- | --- | --- |
| Bi(III)–N | 3 | 2.21 | 2.19–2.24 | 16 | GaBi2N3 |

bond: Bi(V)–N
neighbours: 4
average length, median (Å): 2.12
average length, middle 80% (Å): 2.09–2.12
crystals: 4
example: Ca2BiN3

Polymorphs of Bi4N2S3 (±6 kJ/mol)

a) Pnma, 195.4 Å³ per formula unit, relative energy 78.0 kJ/mol; a = 6.760 Å, b = 10.797 Å, c = 10.706 Å
   Bi (0.097, 0.250, 0.311): 2 N at 2.30 Å, 4 S at 2.84–3.10 Å
   Bi (0.228, 0.250, 0.959): 2 N at 2.22 Å, 2 S at 2.51–3.11 Å
   Bi (0.192, 0.440, 0.594): 2 N at 2.22–2.35 Å, 5 S at 2.75–3.32 Å
   S (0.453, 0.250, 0.774): 6 Bi at 2.51–3.32 Å
   S (0.115, 0.567, 0.868): 5 Bi at 2.75–3.27 Å
   N (0.056, 0.622, 0.547): 4 Bi at 2.22–2.35 Å

b) C2/m, 194.2 Å³ per formula unit, relative energy 0.0 kJ/mol; a = 13.376 Å, b = 3.820 Å, c = 9.174 Å, β = 124.1 °
   Bi (0.615, 0.500, 0.409): 3 N at 2.26–2.32 Å, 3 S at 3.16–3.24 Å
   Bi (0.810, 0.500, 0.880): 1 N at 2.19 Å, 4 S at 2.72–2.86 Å
   S (0.500, 0.500, 0.000): 6 Bi at 2.86–3.16 Å
   S (0.363, 0.000, 0.289): 4 Bi at 2.72–3.24 Å
   N (0.810, 0.500, 0.640): 4 Bi at 2.19–2.32 Å

c) Pnnm, 199.6 Å³ per formula unit, relative energy 110.3 kJ/mol; a = 6.638 Å, b = 15.252 Å, c = 3.943 Å
   Bi (0.217, 0.431, 0.500): 2 N at 2.27–2.29 Å, 4 S at 2.92–2.94 Å
   Bi (0.268, 0.151, 0.500): 2 N at 2.39 Å, 4 S at 2.67–3.02 Å
   S (0.000, 0.000, 0.500): 6 Bi at 2.91 Å
   S (0.352, 0.792, 0.500): 5 Bi at 2.67–3.02 Å
   N (0.125, 0.576, 0.500): 4 Bi at 2.27–2.39 Å